Relaxed crystal structures (computed, machine-learned potential, ±0.03 eV per atom)

Rb2BiCl5O20
Space group P-1 (No. 2), 56 atoms in the conventional cell
Cell: a = 7.865 Å, b = 10.254 Å, c = 11.468 Å, α = 95.16 °, β = 109.95 °, γ = 104.03 °
Rb ×2 at 0.0925 0.4665 0.2356; neighbours 12 O at 2.90–3.35 Å, 7 Cl at 3.69–4.19 Å
Rb ×2 at 0.4296 0.1110 0.2057; neighbours 11 O at 2.81–3.39 Å, 5 Cl at 3.64–4.18 Å
Bi ×2 at 0.7438 0.7782 0.2823; neighbours 9 O at 2.24–2.82 Å, 4 Cl at 3.13–3.36 Å
Cl ×2 at 0.7066 0.4654 0.3715; neighbours 4 O at 1.42–1.53 Å, 3 Rb at 3.70–4.16 Å
Cl ×2 at 0.4471 0.7938 0.4178; neighbours 4 O at 1.42–1.51 Å, 1 Bi at 3.24 Å, 2 Rb at 3.69–4.06 Å
Cl ×2 at 0.0119 0.1055 0.3552; neighbours 4 O at 1.42–1.45 Å, 1 Bi at 3.36 Å, 2 Rb at 4.04–4.18 Å
Cl ×2 at 0.3682 0.6945 0.0435; neighbours 4 O at 1.42–1.49 Å, 1 Bi at 3.13 Å, 3 Rb at 3.79–4.15 Å
Cl ×2 at 0.0957 0.1988 0.9380; neighbours 4 O at 1.42–1.48 Å, 1 Bi at 3.19 Å, 2 Rb at 3.64–4.19 Å
O ×2 at 0.4674 0.0777 0.6082; neighbours 1 Cl at 1.43 Å, 1 Rb at 3.05 Å
O ×2 at 0.7525 0.2392 0.6263; neighbours 1 Cl at 1.42 Å, 1 Rb at 3.02 Å
O ×2 at 0.9131 0.1130 0.9167; neighbours 1 Cl at 1.42 Å, 1 Rb at 2.89 Å
O ×2 at 0.9166 0.7127 0.1579; neighbours 1 Cl at 1.48 Å, 1 Bi at 2.43 Å, 1 Rb at 3.21 Å
O ×2 at 0.9271 0.8149 0.7264; neighbours 1 Cl at 1.42 Å, 2 Rb at 2.93–3.39 Å
O ×2 at 0.1941 0.6176 0.0474; neighbours 1 Cl at 1.42 Å, 2 Rb at 2.98–3.15 Å
O ×2 at 0.1957 0.6343 0.6300; neighbours 1 Cl at 1.42 Å, 2 Rb at 3.18–3.26 Å
O ×2 at 0.5153 0.6261 0.0996; neighbours 1 Cl at 1.49 Å, 1 Bi at 2.35 Å
O ×2 at 0.5147 0.4164 0.2868; neighbours 1 Cl at 1.42 Å, 2 Rb at 3.02–3.35 Å
O ×2 at 0.2748 0.4815 0.5051; neighbours 1 Cl at 1.42 Å, 1 Rb at 2.90 Å
O ×2 at 0.8198 0.7172 0.9395; neighbours 1 Cl at 1.42 Å, 2 Rb at 2.99–3.11 Å
O ×2 at 0.4375 0.8292 0.1222; neighbours 1 Cl at 1.45 Å, 1 Bi at 2.69 Å, 1 Rb at 2.98 Å
O ×2 at 0.2173 0.1184 0.9211; neighbours 1 Cl at 1.45 Å, 1 Bi at 2.73 Å, 1 Rb at 3.14 Å
O ×2 at 0.0908 0.1858 0.4819; neighbours 1 Cl at 1.45 Å, 1 Bi at 2.52 Å
O ×2 at 0.1918 0.9360 0.6869; neighbours 1 Cl at 1.44 Å, 1 Bi at 2.82 Å, 1 Rb at 2.99 Å
O ×2 at 0.6506 0.2972 0.0831; neighbours 1 Cl at 1.42 Å, 2 Rb at 3.03–3.25 Å
O ×2 at 0.1939 0.4188 0.6787; neighbours 1 Cl at 1.53 Å, 1 Bi at 2.24 Å, 1 Rb at 3.16 Å
O ×2 at 0.9277 0.0173 0.6435; neighbours 1 Cl at 1.45 Å, 1 Bi at 2.71 Å
O ×2 at 0.5080 0.3132 0.6565; neighbours 1 Cl at 1.51 Å, 1 Bi at 2.34 Å, 1 Rb at 3.15 Å
O ×2 at 0.5285 0.7880 0.5473; neighbours 1 Cl at 1.42 Å, 1 Rb at 2.81 Å
Volume 414.1 Å³ per formula unit, formation energy -11.15 eV per formula unit

YBi3Se2ClO8
Space group P1 (No. 1), 30 atoms in the conventional cell
Cell: a = 7.520 Å, b = 7.826 Å, c = 9.834 Å, α = 76.61 °, β = 87.71 °, γ = 86.55 °
Y ×1 at 0.1860 0.5104 0.5142; neighbours 6 O at 2.17–2.57 Å
Y ×1 at 0.8467 0.9621 0.9971; neighbours 6 O at 2.21–2.36 Å
Bi ×1 at 0.4849 0.7334 0.1894; neighbours 4 O at 2.12–2.80 Å
Bi ×1 at 0.4564 0.7708 0.7366; neighbours 4 O at 2.14–2.55 Å, 2 Cl at 2.69–2.80 Å
Bi ×1 at 0.4827 0.1959 0.3097; neighbours 4 O at 2.15–2.72 Å, 1 Cl at 3.33 Å
Bi ×1 at 0.3537 0.2027 0.0252; neighbours 1 O at 2.41 Å, 1 Cl at 2.78 Å
Bi ×1 at 0.6403 0.5513 0.4607; neighbours 4 O at 2.24–2.78 Å, 1 Cl at 2.92 Å
Bi ×1 at 0.5647 0.2327 0.7596; neighbours 4 O at 2.11–2.75 Å
Se ×1 at 0.0823 0.9556 0.3328; neighbours 3 O at 1.68–1.73 Å
Se ×1 at 0.9249 0.4871 0.1991; neighbours 3 O at 1.68–1.71 Å
Se ×1 at 0.0875 0.0644 0.6754; neighbours 3 O at 1.69–1.72 Å
Se ×1 at 0.8793 0.4748 0.8343; neighbours 3 O at 1.68–1.72 Å
Cl ×1 at 0.2519 0.5588 0.9460; neighbours 2 Bi at 2.78–2.80 Å
Cl ×1 at 0.7050 0.8807 0.5364; neighbours 3 Bi at 2.69–3.33 Å
O ×1 at 0.4055 0.4258 0.3861; neighbours 3 Bi at 2.15–2.80 Å, 1 Y at 2.20 Å
O ×1 at 0.9831 0.5530 0.3431; neighbours 1 Se at 1.70 Å, 1 Y at 2.27 Å, 1 Bi at 2.78 Å
O ×1 at 0.0883 0.9720 0.8483; neighbours 1 Se at 1.69 Å, 1 Y at 2.28 Å
O ×1 at 0.2584 0.8009 0.3426; neighbours 1 Se at 1.73 Å, 1 Bi at 2.35 Å, 1 Y at 2.57 Å
O ×1 at 0.6639 0.5427 0.8121; neighbours 1 Se at 1.68 Å, 2 Bi at 2.31–2.75 Å
O ×1 at 0.8371 0.2544 0.8727; neighbours 1 Se at 1.72 Å, 1 Y at 2.33 Å, 1 Bi at 2.40 Å
O ×1 at 0.5825 0.9890 0.1292; neighbours 3 Bi at 2.12–2.72 Å, 1 Y at 2.36 Å
O ×1 at 0.1810 0.1455 0.3308; neighbours 1 Se at 1.70 Å, 1 Bi at 2.32 Å
O ×1 at 0.2391 0.2252 0.6551; neighbours 1 Se at 1.72 Å, 1 Y at 2.36 Å, 1 Bi at 2.70 Å
O ×1 at 0.7455 0.3753 0.2680; neighbours 1 Se at 1.68 Å, 2 Bi at 2.46–2.66 Å
O ×1 at 0.4134 0.5929 0.6064; neighbours 2 Bi at 2.14–2.24 Å, 1 Y at 2.17 Å
O ×1 at 0.6457 0.9671 0.8386; neighbours 2 Bi at 2.11–2.55 Å, 1 Y at 2.21 Å
O ×1 at 0.8198 0.6739 0.1027; neighbours 1 Se at 1.71 Å, 1 Y at 2.27 Å, 1 Bi at 2.68 Å
O ×1 at 0.2069 0.9074 0.6130; neighbours 1 Se at 1.69 Å, 1 Bi at 2.34 Å
O ×1 at 0.0239 0.9886 0.1654; neighbours 1 Se at 1.68 Å, 1 Y at 2.22 Å
O ×1 at 0.9593 0.5055 0.6693; neighbours 1 Se at 1.68 Å, 1 Y at 2.24 Å
Volume 280.9 Å³ per formula unit, formation energy -20.92 eV per formula unit

SmBi2ClO4
Space group P4/mmm (No. 123), 8 atoms in the conventional cell
Cell: a = 3.872 Å, c = 8.873 Å
Sm ×1 at 0.0000 0.0000 0.0000; neighbours 8 O at 2.40 Å
Bi ×2 at 0.5000 0.5000 0.7163; neighbours 4 O at 2.22 Å, 4 Cl at 3.34 Å
Cl ×1 at 0.0000 0.0000 0.5000; neighbours 8 Bi at 3.34 Å
O ×4 at 0.0000 0.5000 0.1603; neighbours 2 Bi at 2.22 Å, 2 Sm at 2.40 Å
Volume 133.0 Å³ per formula unit, formation energy -17.24 eV per formula unit
Same arrangement of atoms: DyBi2BrO4, GdBi2BrO4, CeBi2SeO4, SmBi2BrO4

SrBiClO2
Space group Cmcm (No. 63), 20 atoms in the conventional cell
Cell: a = 5.676 Å, b = 12.250 Å, c = 5.564 Å
Sr ×4 at 0.5000 0.1131 0.2500; neighbours 4 O at 2.48 Å, 4 Cl at 3.22–3.33 Å
Bi ×4 at 0.0000 0.0825 0.7500; neighbours 4 O at 2.17 Å
Cl ×4 at 0.5000 0.2451 0.7500; neighbours 4 Sr at 3.22–3.33 Å
O ×8 at 0.2333 0.0000 0.5000; neighbours 2 Bi at 2.17 Å, 2 Sr at 2.48 Å
Volume 96.7 Å³ per formula unit, formation energy -11.08 eV per formula unit

Sr3BiCl3O3
Space group Pnma (No. 62), 40 atoms in the conventional cell
Cell: a = 6.657 Å, b = 11.437 Å, c = 11.424 Å
Sr ×8 at 0.8284 0.9291 0.6088; neighbours 3 O at 2.41–2.55 Å, 5 Cl at 3.00–3.33 Å
Sr ×4 at 0.3458 0.7500 0.5295; neighbours 3 O at 2.42–2.48 Å, 6 Cl at 2.89–3.83 Å
Bi ×4 at 0.0972 0.2500 0.6347; neighbours 3 O at 2.06 Å
Cl ×8 at 0.6020 0.5035 0.3581; neighbours 5 Sr at 3.01–3.83 Å
Cl ×4 at 0.0820 0.7500 0.7307; neighbours 6 Sr at 2.89–3.20 Å
O ×8 at 0.0764 0.6242 0.4474; neighbours 1 Bi at 2.07 Å, 3 Sr at 2.41–2.55 Å
O ×4 at 0.7062 0.7500 0.5041; neighbours 1 Bi at 2.06 Å, 3 Sr at 2.42–2.51 Å
Volume 217.5 Å³ per formula unit, formation energy -26.54 eV per formula unit

Bi4TaClO8
Space group Pbcn (No. 60), 56 atoms in the conventional cell
Cell: a = 5.443 Å, b = 5.494 Å, c = 28.626 Å
Ta ×4 at 0.0000 0.9859 0.2500; neighbours 6 O at 1.88–2.07 Å
Bi ×8 at 0.4904 0.4912 0.5670; neighbours 4 O at 2.18–2.30 Å, 3 Cl at 3.29–3.37 Å
Bi ×8 at 0.4776 0.0590 0.3433; neighbours 7 O at 2.19–2.82 Å
Cl ×4 at 0.5000 0.0000 0.0000; neighbours 6 Bi at 3.29–3.37 Å
O ×8 at 0.2451 0.2941 0.7362; neighbours 2 Ta at 1.88–2.07 Å, 1 Bi at 2.82 Å
O ×8 at 0.4100 0.5641 0.8168; neighbours 1 Ta at 1.99 Å, 2 Bi at 2.24–2.34 Å
O ×8 at 0.7498 0.2570 0.6043; neighbours 4 Bi at 2.19–2.61 Å
O ×8 at 0.2431 0.2450 0.6051; neighbours 4 Bi at 2.18–2.70 Å
Volume 214.0 Å³ per formula unit, formation energy -24.41 eV per formula unit